Crystal structures (calculated, from a machine-learned potential, ±5 kJ/mol per atom)

BaSrLaBiO6
Space group P-1 (No. 2), 20 atoms in the conventional cell
Cell: a = 6.082 Å, b = 6.159 Å, c = 8.648 Å, α = 89.72 °, β = 89.50 °, γ = 89.85 °
Ba ×2; neighbours 10 O at 2.66–3.49 Å
Sr ×2; neighbours 8 O at 2.54–3.19 Å
La ×1; neighbours 6 O at 2.36–2.38 Å
La ×1; neighbours 6 O at 2.35–2.39 Å
Bi ×1; neighbours 6 O at 2.09–2.11 Å
Bi ×1; neighbours 6 O at 2.09–2.11 Å
O ×2; neighbours 1 Bi at 2.09 Å, 1 La at 2.36 Å, 2 Ba at 2.66–3.07 Å, 1 Sr at 2.89 Å
O ×2; neighbours 1 Bi at 2.11 Å, 1 La at 2.39 Å, 2 Sr at 2.57–3.06 Å, 1 Ba at 2.94 Å
O ×2; neighbours 1 Bi at 2.10 Å, 1 La at 2.38 Å, 2 Sr at 2.58–3.19 Å, 1 Ba at 2.89 Å
O ×2; neighbours 1 Bi at 2.09 Å, 1 La at 2.35 Å, 2 Ba at 2.67–3.02 Å, 1 Sr at 2.93 Å
O ×2; neighbours 1 Bi at 2.09 Å, 1 La at 2.37 Å, 1 Sr at 2.61 Å, 2 Ba at 2.68–3.49 Å
O ×2; neighbours 1 Bi at 2.11 Å, 1 La at 2.38 Å, 1 Sr at 2.54 Å, 2 Ba at 2.88–3.42 Å
Volume 162.0 Å³ per formula unit, formation energy -2532 kJ/mol

Ba2Fe2S2OF2
Space group I4/mmm (No. 139), 18 atoms in the conventional cell
Cell: a = 4.094 Å, c = 19.019 Å
Ba ×4; neighbours 4 F at 2.60 Å, 1 O at 3.16 Å, 4 S at 3.26 Å
Fe ×4; neighbours 2 O at 2.05 Å, 4 S at 2.63 Å
S ×4; neighbours 4 Fe at 2.63 Å, 4 Ba at 3.26 Å
O ×2; neighbours 4 Fe at 2.05 Å, 2 Ba at 3.16 Å
F ×4; neighbours 4 Ba at 2.60 Å
Volume 159.4 Å³ per formula unit, formation energy -2095 kJ/mol
Same arrangement of atoms: Ba2Fe2Se2OF2, Ba2Mn2Se2OF2

LiCoFeO4
Space group Imma (No. 74), 28 atoms in the conventional cell
Cell: a = 5.698 Å, b = 5.831 Å, c = 8.107 Å
Li ×4; neighbours 6 O at 2.06–2.09 Å
Fe ×4; neighbours 6 O at 2.00–2.02 Å
Co ×4; neighbours 6 O at 1.88 Å
O ×8; neighbours 2 Co at 1.88 Å, 1 Fe at 2.02 Å, 1 Li at 2.06 Å
O ×8; neighbours 1 Co at 1.88 Å, 2 Fe at 2.00 Å, 2 Li at 2.09 Å
Volume 67.3 Å³ per formula unit, formation energy -1015 kJ/mol

AgBi3Te6
Space group P1 (No. 1), 10 atoms in the conventional cell
Cell: a = 6.060 Å, b = 6.130 Å, c = 10.344 Å, α = 74.98 °, β = 88.84 °, γ = 63.37 °
Ag ×1; neighbours 5 Te at 2.81–3.44 Å, 1 Bi at 3.56 Å
Bi ×1; neighbours 5 Te at 2.95–3.48 Å
Bi ×1; neighbours 4 Te at 2.96–3.29 Å, 2 Bi at 3.11–3.64 Å, 1 Ag at 3.56 Å
Bi ×1; neighbours 3 Te at 2.96–3.34 Å, 2 Bi at 3.11–3.64 Å
Te ×1; neighbours 1 Te at 2.81 Å, 1 Ag at 2.91 Å, 2 Bi at 2.96–3.35 Å
Te ×1; neighbours 1 Te at 2.77 Å, 2 Bi at 2.95–3.34 Å
Te ×1; neighbours 1 Ag at 2.86 Å, 2 Bi at 2.96–3.25 Å
Te ×1; neighbours 1 Te at 2.81 Å, 1 Ag at 2.81 Å, 1 Bi at 2.95 Å
Te ×1; neighbours 1 Te at 2.77 Å, 2 Bi at 3.01–3.29 Å
Te ×1; neighbours 2 Ag at 2.94–3.44 Å, 3 Bi at 3.00–3.48 Å
Volume 329.7 Å³ per formula unit, formation energy -6 kJ/mol

Pr2Cu4Sn5
Space group I4mm (No. 107), 22 atoms in the conventional cell
Cell: a = 4.392 Å, c = 24.908 Å
Pr ×2; neighbours 5 Cu at 3.19–3.40 Å, 8 Sn at 3.24–3.26 Å, 4 Pr at 4.39 Å
Pr ×2; neighbours 12 Cu at 3.17–3.33 Å, 5 Sn at 3.41–3.68 Å, 4 Pr at 4.39 Å
Cu ×4; neighbours 6 Cu at 2.45–3.11 Å, 2 Sn at 2.60 Å, 4 Pr at 3.17–3.19 Å
Cu ×2; neighbours 5 Cu at 2.36–2.45 Å, 5 Pr at 3.33–3.40 Å
Cu ×2; neighbours 1 Cu at 2.36 Å, 4 Sn at 2.63 Å, 4 Pr at 3.32 Å
Sn ×4; neighbours 2 Cu at 2.63 Å, 5 Sn at 2.84–3.11 Å, 2 Pr at 3.41 Å
Sn ×4; neighbours 5 Sn at 2.84–3.11 Å, 2 Pr at 3.26 Å
Sn ×2; neighbours 4 Cu at 2.60 Å, 5 Pr at 3.24–3.68 Å
Volume 240.2 Å³ per formula unit, formation energy -359 kJ/mol
Same arrangement of atoms: Dy2Cu4Sn5, Nd2Cu4Sn5, Sm2Cu4Sn5

Os3Cl
Space group Fm-3m (No. 225), 16 atoms in the conventional cell
Cell: a = 6.151 Å
Os ×8; neighbours 4 Cl at 2.66 Å, 4 Os at 2.66 Å
Os ×4; neighbours 8 Os at 2.66 Å
Cl ×4; neighbours 8 Os at 2.66 Å
Volume 58.2 Å³ per formula unit, formation energy 530 kJ/mol
Same arrangement of atoms: Sn3Ge, SnBi3, LiHg3

BaHAsO4
Space group Pbca (No. 61), 112 atoms in the conventional cell
Cell: a = 8.588 Å, b = 9.838 Å, c = 19.339 Å
Ba ×8; neighbours 9 O at 2.69–2.96 Å
Ba ×8; neighbours 9 O at 2.65–3.06 Å
As ×8; neighbours 4 O at 1.66–1.75 Å
As ×8; neighbours 4 O at 1.67–1.75 Å
H ×8; neighbours 1 O at 1.01 Å
H ×8; neighbours 1 O at 1.01 Å
O ×8; neighbours 1 As at 1.66 Å, 2 Ba at 2.65–2.79 Å
O ×8; neighbours 1 As at 1.68 Å, 2 Ba at 2.69–2.87 Å
O ×8; neighbours 1 H at 1.01 Å, 1 As at 1.75 Å, 2 Ba at 2.82–2.99 Å
O ×8; neighbours 1 As at 1.66 Å, 2 Ba at 2.75 Å
O ×8; neighbours 1 H at 1.01 Å, 1 As at 1.75 Å, 2 Ba at 2.85–2.93 Å
O ×8; neighbours 1 As at 1.67 Å, 3 Ba at 2.75–2.96 Å
O ×8; neighbours 1 As at 1.67 Å, 3 Ba at 2.71–3.06 Å
O ×8; neighbours 1 As at 1.67 Å, 2 Ba at 2.81–2.83 Å
Volume 102.1 Å³ per formula unit, formation energy -1453 kJ/mol

Cs2O2
Space group Immm (No. 71), 8 atoms in the conventional cell
Cell: a = 4.272 Å, b = 6.374 Å, c = 7.458 Å
Cs ×4; neighbours 6 O at 2.92–3.07 Å
O ×4; neighbours 1 O at 1.52 Å, 6 Cs at 2.92–3.07 Å
Volume 101.5 Å³ per formula unit, formation energy -479 kJ/mol

* * *

Crystal structures (±1.2 kcal/mol per atom)

### Na14Ga4Si9Ge4S3O48
Space group P1 (No. 1), 246 atoms in the conventional cell
Cell: a = 8.677 Å, b = 15.100 Å, c = 21.301 Å, α = 90.61 °, β = 90.01 °, γ = 90.10 °
Na: neighbours 6 to 9 O at 2.28–3.04 Å
Ga: neighbours 5 to 6 O at 1.80–2.26 Å
Si: neighbours 4 O at 1.58–1.68 Å
Ge: neighbours 5 to 6 O at 1.75–2.16 Å
S: neighbours 4 O at 1.44–1.52 Å
O: neighbours 0 to 1 Si at 1.58–1.68 Å, 0 to 1 Ga at 1.80–2.26 Å, 0 to 3 Na at 2.28–3.04 Å, 0 to 1 S at 1.44–1.52 Å, 0 to 1 Ge at 1.75–2.16 Å
Volume 930.3 Å³ per formula unit, formation energy -4519 kcal/mol

---

### SmBN2
Space group R-3c (No. 167), 72 atoms in the conventional cell
Cell: a = 11.926 Å, c = 6.785 Å
Sm ×18 at 0.6667 0.8795 0.5833
B ×18 at 0.2125 0.5458 0.4167
N ×18 at 0.8756 0.0000 0.7500
N ×18 at 0.9107 0.3333 0.0833
Volume 46.4 Å³ per formula unit, formation energy -139 kcal/mol